Al2Se3 with selenides of group 12 (computed, ±0.2 eV)

element	reaction	reaction energy per formula unit formed (eV)
Zn	ZnSe + Al2Se3 = ZnAl2Se4	-0.23
Cd	CdSe + Al2Se3 = CdAl2Se4	-0.27
Hg	HgSe + Al2Se3 = HgAl2Se4	-0.28